Crystal structures (calculated, from a machine-learned potential, ±0.7 kcal/mol per atom)

### LiCo2Fe2O8
Space group C2/m (No. 12), 26 atoms in the conventional cell
Cell: a = 9.717 Å, b = 5.651 Å, c = 5.789 Å, β = 124.91 °
Li ×2 at 0.0000 0.5000 0.0000; neighbours 6 O at 2.02 Å
Fe ×2 at 0.0000 0.0000 0.5000; neighbours 6 O at 1.99–2.03 Å
Fe ×2 at 0.0000 0.0000 0.0000; neighbours 6 O at 1.87 Å
Co ×4 at 0.7500 0.7500 0.0000; neighbours 6 O at 1.86–1.90 Å
O ×4 at 0.7338 0.5000 0.2033; neighbours 1 Fe at 1.87 Å, 2 Co at 1.90 Å
O ×8 at 0.0135 0.2291 0.7817; neighbours 2 Fe at 1.87–2.03 Å, 1 Co at 1.89 Å, 1 Li at 2.04 Å
O ×4 at 0.2530 0.5000 0.2130; neighbours 2 Co at 1.86 Å, 1 Fe at 1.99 Å, 1 Li at 2.02 Å
Volume 130.3 Å³ per formula unit, formation energy -390 kcal/mol

### Li4Co2Fe5O12
Space group P2_1 (No. 4), 46 atoms in the conventional cell
Cell: a = 5.009 Å, b = 8.791 Å, c = 9.608 Å, β = 100.71 °
Li ×2 at 0.4819 0.9060 0.2448; neighbours 6 O at 1.95–2.30 Å
Li ×2 at 0.0135 0.9183 0.7583; neighbours 6 O at 1.99–2.19 Å
Li ×2 at 0.7395 0.5826 0.0023; neighbours 6 O at 1.98–2.18 Å
Li ×2 at 0.0031 0.5869 0.7551; neighbours 6 O at 2.01–2.17 Å
Fe ×2 at 0.2439 0.9182 0.5028; neighbours 6 O at 1.99–2.08 Å
Fe ×2 at 0.7483 0.9316 0.9952; neighbours 6 O at 1.98–2.07 Å
Fe ×2 at 0.5111 0.7500 0.7600; neighbours 6 O at 1.97–2.12 Å
Fe ×2 at 0.2604 0.5776 0.4958; neighbours 6 O at 1.97–2.08 Å
Fe ×2 at 0.9794 0.7402 0.2360; neighbours 6 O at 1.94–2.18 Å
Co ×2 at 0.2491 0.7518 0.0017; neighbours 6 O at 1.90–2.01 Å
Co ×2 at 0.7454 0.7453 0.4930; neighbours 6 O at 2.04–2.16 Å
O ×2 at 0.3768 0.8987 0.8842; neighbours 1 Co at 1.90 Å, 2 Fe at 1.97–1.99 Å, 2 Li at 2.00–2.09 Å
O ×2 at 0.6173 0.9077 0.6170; neighbours 3 Fe at 1.99–2.09 Å, 1 Co at 2.04 Å, 1 Li at 2.19 Å
O ×2 at 0.3437 0.7529 0.3799; neighbours 3 Fe at 1.99–2.08 Å, 1 Li at 2.08 Å, 1 Co at 2.10 Å
O ×2 at 0.6189 0.7668 0.1160; neighbours 2 Li at 1.95–2.10 Å, 2 Fe at 1.97–2.04 Å, 1 Co at 1.97 Å
O ×2 at 0.1155 0.9016 0.1194; neighbours 1 Co at 1.93 Å, 3 Li at 2.00–2.18 Å, 2 Fe at 2.00 Å
O ×2 at 0.8789 0.9162 0.3769; neighbours 3 Fe at 2.00–2.18 Å, 1 Co at 2.06 Å, 2 Li at 2.12–2.15 Å
O ×2 at 0.8794 0.7608 0.8766; neighbours 2 Fe at 1.97–2.07 Å, 3 Li at 1.99–2.17 Å, 1 Co at 2.01 Å
O ×2 at 0.3679 0.5980 0.8841; neighbours 1 Co at 1.93 Å, 3 Li at 2.00–2.30 Å, 2 Fe at 2.01 Å
O ×2 at 0.6212 0.5814 0.6240; neighbours 3 Fe at 1.99–2.12 Å, 1 Co at 2.08 Å, 2 Li at 2.09–2.12 Å
O ×2 at 0.1472 0.7468 0.6227; neighbours 3 Fe at 2.01–2.07 Å, 2 Li at 2.11–2.18 Å, 1 Co at 2.16 Å
O ×2 at 0.1133 0.5955 0.1129; neighbours 2 Fe at 1.94–1.98 Å, 1 Co at 1.94 Å, 2 Li at 1.98–2.16 Å
O ×2 at 0.8934 0.5799 0.3785; neighbours 3 Fe at 1.97–2.07 Å, 1 Co at 2.04 Å, 1 Li at 2.05 Å
Volume 207.9 Å³ per formula unit, formation energy -933 kcal/mol

### Li3CoFe4O8
Space group C2/m (No. 12), 32 atoms in the conventional cell
Cell: a = 10.230 Å, b = 5.856 Å, c = 5.870 Å, β = 124.95 °
Li ×4 at 0.2500 0.2500 0.5000; neighbours 6 O at 2.10–2.15 Å
Li ×2 at 0.5000 0.5000 0.0000; neighbours 6 O at 2.06–2.13 Å
Fe ×2 at 0.0000 0.5000 0.0000; neighbours 6 O at 2.04 Å
Fe ×2 at 0.5000 0.5000 0.5000; neighbours 6 O at 2.11–2.15 Å
Fe ×4 at 0.2500 0.2500 0.0000; neighbours 6 O at 2.00–2.05 Å
Co ×2 at 0.0000 0.5000 0.5000; neighbours 6 O at 2.06–2.09 Å
O ×4 at 0.2458 0.5000 0.7648; neighbours 2 Fe at 2.00 Å, 1 Co at 2.06 Å, 3 Li at 2.13–2.15 Å
O ×8 at 0.4935 0.7526 0.2381; neighbours 3 Fe at 2.04–2.11 Å, 2 Li at 2.06–2.15 Å, 1 Co at 2.09 Å
O ×4 at 0.2558 0.0000 0.7615; neighbours 4 Fe at 2.05–2.15 Å, 2 Li at 2.10 Å
Volume 144.1 Å³ per formula unit, formation energy -663 kcal/mol